Crystal structures of Cd2N2Se3O15 (calculated, ±14 kJ/mol)

a) P-1, 303.8 Å³ per formula unit, relative energy 0.0 kJ/mol; a = 5.263 Å, b = 6.759 Å, c = 17.218 Å, α = 89.1 °, β = 87.4 °, γ = 83.3 °
   Cd: 6 O at 2.22–2.53 Å
   Se: 4 O at 1.59–1.89 Å
   N: 2 O at 1.35 Å
   O: 0 to 2 Se at 1.59–1.89 Å, 0 to 2 N at 1.35 Å, 0 to 2 Cd at 2.22–2.53 Å
b) P2_1, 325.1 Å³ per formula unit, relative energy 312.6 kJ/mol; a = 5.217 Å, b = 18.761 Å, c = 6.777 Å, β = 101.4 °
   Cd: 6 O at 2.20–2.51 Å
   Se: 4 O at 1.60–1.77 Å
   N: 1 to 2 O at 1.26–1.43 Å
   O: 0 to 1 Se at 1.60–1.77 Å, 0 to 2 Cd at 2.20–2.51 Å, 0 to 2 N at 1.26–1.43 Å